Crystal structures (calculated, machine-learned potential, ±0.03 eV/atom)

### Li17Co8O18
Space group P1 (No. 1), 43 atoms in the conventional cell
Cell: a = 7.504 Å, b = 7.633 Å, c = 9.524 Å, α = 93.13 °, β = 103.47 °, γ = 118.37 °
Li ×1 at 0.8025 0.8576 0.1297; neighbours 4 O at 1.97–2.05 Å
Li ×1 at 0.4610 0.3646 0.1043; neighbours 4 O at 1.90–2.43 Å
Li ×1 at 0.6164 0.0622 0.1236; neighbours 4 O at 1.86–2.20 Å
Li ×1 at 0.3870 0.6316 0.1453; neighbours 4 O at 1.91–2.15 Å
Li ×1 at 0.9428 0.1456 0.3321; neighbours 4 O at 1.90–1.98 Å
Li ×1 at 0.8298 0.3751 0.4057; neighbours 4 O at 1.88–2.12 Å
Li ×1 at 0.4997 0.9325 0.3801; neighbours 4 O at 1.92–2.14 Å
Li ×1 at 0.2599 0.5540 0.3741; neighbours 4 O at 2.00–2.11 Å
Li ×1 at 0.7666 0.4562 0.6315; neighbours 5 O at 2.02–2.20 Å
Li ×1 at 0.5059 0.0777 0.6230; neighbours 4 O at 1.92–2.08 Å
Li ×1 at 0.1628 0.6351 0.5940; neighbours 4 O at 1.98–2.05 Å
Li ×1 at 0.0567 0.8693 0.6589; neighbours 4 O at 1.90–1.96 Å
Li ×1 at 0.8884 0.7090 0.8583; neighbours 4 O at 1.96–2.10 Å
Li ×1 at 0.5950 0.3415 0.8465; neighbours 4 O at 1.88–2.12 Å
Li ×1 at 0.3522 0.9027 0.8793; neighbours 4 O at 1.89–2.44 Å
Li ×1 at 0.5273 0.6185 0.8990; neighbours 4 O at 1.90–2.05 Å
Li ×1 at 0.1990 0.1497 0.8711; neighbours 4 O at 1.97–1.99 Å
Co ×1 at 0.9335 0.5300 0.1421; neighbours 3 O at 1.74–1.83 Å
Co ×1 at 0.2171 0.9501 0.1451; neighbours 3 O at 1.78–1.91 Å, 1 Co at 2.59 Å
Co ×1 at 0.7161 0.7087 0.3875; neighbours 3 O at 1.75–1.93 Å
Co ×1 at 0.3652 0.2370 0.3706; neighbours 3 O at 1.76–1.89 Å, 2 Co at 2.57–2.59 Å
Co ×1 at 0.6371 0.7722 0.6346; neighbours 3 O at 1.75–1.91 Å, 1 Co at 2.59 Å
Co ×1 at 0.2918 0.3085 0.6115; neighbours 3 O at 1.76–1.97 Å, 1 Co at 2.57 Å
Co ×1 at 0.7689 0.0498 0.8628; neighbours 3 O at 1.78–1.91 Å, 1 Co at 2.59 Å
Co ×1 at 0.0831 0.4611 0.8550; neighbours 3 O at 1.79–1.93 Å
O ×1 at 0.7602 0.5930 0.0235; neighbours 1 Co at 1.78 Å, 5 Li at 1.97–2.43 Å
O ×1 at 0.3686 0.0874 0.0300; neighbours 1 Co at 1.78 Å, 4 Li at 1.90–1.97 Å
O ×1 at 0.8519 0.3132 0.2184; neighbours 1 Co at 1.74 Å, 3 Li at 1.86–1.98 Å
O ×1 at 0.6776 0.8865 0.2840; neighbours 1 Co at 1.81 Å, 5 Li at 1.93–2.20 Å
O ×1 at 0.2154 0.7183 0.2123; neighbours 2 Co at 1.83–1.91 Å, 3 Li at 1.91–2.14 Å
O ×1 at 0.4399 0.4758 0.2914; neighbours 2 Co at 1.89–1.93 Å, 3 Li at 1.97–2.00 Å
O ×1 at 0.0960 0.0462 0.2546; neighbours 2 Co at 1.85 Å, 2 Li at 1.90–1.98 Å
O ×1 at 0.9001 0.6480 0.4868; neighbours 1 Co at 1.75 Å, 4 Li at 1.95–2.12 Å
O ×1 at 0.5802 0.2096 0.4632; neighbours 1 Co at 1.76 Å, 4 Li at 1.92–2.05 Å
O ×1 at 0.4248 0.8002 0.5398; neighbours 1 Co at 1.75 Å, 4 Li at 1.92–2.03 Å
O ×1 at 0.1111 0.3686 0.5027; neighbours 1 Co at 1.76 Å, 4 Li at 1.96–2.12 Å
O ×1 at 0.9033 0.9407 0.7690; neighbours 2 Co at 1.86–1.91 Å, 3 Li at 1.95–1.97 Å
O ×1 at 0.5813 0.5322 0.7124; neighbours 2 Co at 1.91–1.97 Å, 4 Li at 2.01–2.10 Å
O ×1 at 0.7817 0.2713 0.7913; neighbours 2 Co at 1.83–1.93 Å, 3 Li at 1.88–2.15 Å
O ×1 at 0.3164 0.1211 0.7101; neighbours 1 Co at 1.81 Å, 5 Li at 1.90–2.44 Å
O ×1 at 0.0877 0.6753 0.7746; neighbours 1 Co at 1.83 Å, 5 Li at 1.89–2.20 Å
O ×1 at 0.6115 0.8925 0.9681; neighbours 1 Co at 1.78 Å, 4 Li at 1.89–1.97 Å
O ×1 at 0.2950 0.4310 0.9590; neighbours 1 Co at 1.79 Å, 4 Li at 1.90–2.02 Å
Volume 457.9 Å³ per formula unit, formation energy -1.642 eV/atom

---

### Li16Co3O12
Space group P1 (No. 1), 62 atoms in the conventional cell
Cell: a = 6.430 Å, b = 6.447 Å, c = 13.771 Å, α = 90.02 °, β = 90.03 °, γ = 91.18 °
Li: neighbours 4 O at 1.82–2.15 Å
Co: neighbours 4 O at 1.85–2.01 Å
O: neighbours 1 Co at 1.85–2.01 Å, 5 to 6 Li at 1.82–2.15 Å
Volume 285.3 Å³ per formula unit, formation energy -1.889 eV/atom

---

### Li7Co5O12
Space group P2_1/c (No. 14), 48 atoms in the conventional cell
Cell: a = 4.849 Å, b = 8.396 Å, c = 9.422 Å, β = 99.91 °
Li ×2 at 0.5000 0.0000 0.0000; neighbours 6 O at 2.01–2.03 Å
Li ×4 at 0.2621 0.5007 0.7433; neighbours 6 O at 1.97–2.16 Å
Li ×4 at 0.2563 0.3368 0.2545; neighbours 6 O at 2.01–2.13 Å
Li ×4 at 0.2520 0.8338 0.7515; neighbours 6 O at 1.99–2.11 Å
Co ×2 at 0.0000 0.5000 0.0000; neighbours 6 O at 1.91 Å
Co ×4 at 0.0047 0.3358 0.5001; neighbours 6 O at 1.85–1.92 Å
Co ×4 at 0.4998 0.8310 0.4998; neighbours 6 O at 1.87–1.92 Å
O ×4 at 0.3693 0.5004 0.1092; neighbours 3 Co at 1.91–1.92 Å, 3 Li at 2.07 Å
O ×4 at 0.8956 0.9980 0.1139; neighbours 2 Co at 1.85–1.89 Å, 4 Li at 1.97–2.11 Å
O ×4 at 0.3571 0.3218 0.6121; neighbours 2 Co at 1.85–1.87 Å, 4 Li at 2.01–2.10 Å
O ×4 at 0.3589 0.8239 0.1129; neighbours 2 Co at 1.88–1.90 Å, 4 Li at 1.99–2.06 Å
O ×4 at 0.8705 0.3317 0.1079; neighbours 3 Co at 1.90 Å, 3 Li at 2.08–2.16 Å
O ×4 at 0.8680 0.8335 0.6093; neighbours 3 Co at 1.90–1.92 Å, 3 Li at 2.08–2.14 Å
Volume 188.9 Å³ per formula unit, formation energy -1.741 eV/atom

---

### Li7Co5O12
Space group P-1 (No. 2), 24 atoms in the conventional cell
Cell: a = 4.842 Å, b = 4.843 Å, c = 9.443 Å, α = 85.23 °, β = 80.07 °, γ = 60.20 °
Li ×2 at 0.4124 0.6698 0.7536; neighbours 6 O at 1.97–2.10 Å
Li ×2 at 0.2448 0.9975 0.2469; neighbours 6 O at 1.97–2.12 Å
Li ×2 at 0.0798 0.3272 0.7530; neighbours 6 O at 1.97–2.12 Å
Li ×1 at 0.0000 0.0000 0.0000; neighbours 6 O at 2.03 Å
Co ×2 at 0.6697 0.6697 1.0000; neighbours 6 O at 1.84–1.90 Å
Co ×1 at 0.5000 0.0000 0.5000; neighbours 6 O at 1.91 Å
Co ×2 at 0.1669 0.6662 0.5001; neighbours 6 O at 1.90–1.92 Å
O ×2 at 0.6804 0.3571 0.8876; neighbours 2 Co at 1.90 Å, 4 Li at 1.97–2.07 Å
O ×2 at 0.5375 0.6654 0.3913; neighbours 3 Co at 1.90 Å, 3 Li at 2.10 Å
O ×2 at 0.3937 0.0052 0.8871; neighbours 2 Co at 1.84–1.90 Å, 4 Li at 1.97–2.09 Å
O ×2 at 0.0324 0.6440 0.8871; neighbours 2 Co at 1.84–1.90 Å, 4 Li at 1.97–2.10 Å
O ×2 at 0.8707 0.9992 0.3897; neighbours 3 Co at 1.91 Å, 3 Li at 2.06–2.09 Å
O ×2 at 0.2040 0.3325 0.3913; neighbours 3 Co at 1.90 Å, 3 Li at 2.10 Å
Volume 189.3 Å³ per formula unit, formation energy -1.744 eV/atom

---

### Li5Co3O8
Space group Cm (No. 8), 32 atoms in the conventional cell
Cell: a = 9.843 Å, b = 5.603 Å, c = 4.839 Å, β = 109.66 °
Li ×4 at 0.2481 0.2544 0.9963; neighbours 6 O at 2.04–2.14 Å
Li ×2 at 0.2473 0.5000 0.4966; neighbours 6 O at 1.96–2.10 Å
Li ×2 at 0.2526 0.0000 0.5123; neighbours 6 O at 2.00–2.08 Å
Li ×2 at 0.0025 0.5000 0.9974; neighbours 6 O at 1.99–2.06 Å
Co ×2 at 0.4995 0.5000 0.9996; neighbours 6 O at 1.86–1.91 Å
Co ×4 at 0.4990 0.7546 0.4970; neighbours 6 O at 1.84–1.94 Å
O ×4 at 0.1107 0.2337 0.2512; neighbours 2 Co at 1.87 Å, 4 Li at 2.00–2.12 Å
O ×2 at 0.1141 0.5000 0.7210; neighbours 2 Co at 1.88 Å, 4 Li at 1.96–2.06 Å
O ×2 at 0.1093 0.0000 0.7415; neighbours 3 Co at 1.91–1.94 Å, 3 Li at 2.07 Å
O ×4 at 0.3895 0.2649 0.7523; neighbours 2 Co at 1.86–1.90 Å, 4 Li at 1.99–2.11 Å
O ×2 at 0.3878 0.5000 0.2529; neighbours 3 Co at 1.90–1.94 Å, 3 Li at 2.04–2.10 Å
O ×2 at 0.3884 0.0000 0.2849; neighbours 2 Co at 1.84 Å, 4 Li at 2.00–2.14 Å
Volume 125.7 Å³ per formula unit, formation energy -1.726 eV/atom

---

### Li4Co7O14
Space group P-1 (No. 2), 25 atoms in the conventional cell
Cell: a = 5.702 Å, b = 6.457 Å, c = 7.372 Å, α = 114.88 °, β = 99.65 °, γ = 105.71 °
Li ×2 at 0.2590 0.2594 0.6769; neighbours 6 O at 1.96–2.35 Å
Li ×2 at 0.9032 0.9013 0.7788; neighbours 6 O at 2.03–2.29 Å
Co ×2 at 0.7140 0.2161 0.6419; neighbours 6 O at 1.86–1.91 Å
Co ×1 at 0.0000 0.5000 0.5000; neighbours 6 O at 1.87–1.89 Å
Co ×2 at 0.5704 0.0739 0.2141; neighbours 6 O at 1.87–1.90 Å
Co ×2 at 0.8565 0.3584 0.0698; neighbours 6 O at 1.86–1.90 Å
O ×2 at 0.8487 0.5505 0.7134; neighbours 3 Co at 1.87 Å, 1 Li at 2.03 Å
O ×2 at 0.1250 0.8365 0.5719; neighbours 3 Co at 1.89–1.91 Å, 3 Li at 2.12–2.35 Å
O ×2 at 0.4079 0.1174 0.4253; neighbours 3 Co at 1.88–1.90 Å, 2 Li at 2.06–2.13 Å
O ×2 at 0.2951 0.5919 0.7182; neighbours 3 Co at 1.86–1.89 Å, 1 Li at 1.98 Å
O ×2 at 0.9874 0.6963 0.1458; neighbours 3 Co at 1.87–1.90 Å, 2 Li at 2.07–2.29 Å
O ×2 at 0.2664 0.9733 0.9962; neighbours 3 Co at 1.87–1.90 Å, 2 Li at 2.04–2.19 Å
O ×2 at 0.5575 0.2564 0.8494; neighbours 3 Co at 1.86–1.88 Å, 1 Li at 1.96 Å
Volume 224.4 Å³ per formula unit, formation energy -1.487 eV/atom

---

### Li5Co3O8
Space group P1 (No. 1), 16 atoms in the conventional cell
Cell: a = 4.839 Å, b = 4.909 Å, c = 5.605 Å, α = 73.19 °, β = 89.91 °, γ = 80.77 °
Li ×1 at 0.7427 0.4946 0.8793; neighbours 6 O at 1.97–2.14 Å
Li ×1 at 0.2536 0.4956 0.6318; neighbours 6 O at 1.99–2.11 Å
Li ×1 at 0.7433 0.5051 0.3699; neighbours 6 O at 1.98–2.12 Å
Li ×1 at 0.2639 0.5010 0.1182; neighbours 6 O at 2.01–2.13 Å
Li ×1 at 0.4950 0.0045 0.9992; neighbours 6 O at 1.99–2.06 Å
Co ×1 at 0.9972 0.9982 0.7550; neighbours 6 O at 1.83–1.93 Å
Co ×1 at 0.9998 0.9999 0.2468; neighbours 6 O at 1.86–1.93 Å
Co ×1 at 0.4999 0.9991 0.4997; neighbours 6 O at 1.86–1.91 Å
O ×1 at 0.8982 0.7766 0.0557; neighbours 2 Co at 1.83–1.86 Å, 4 Li at 2.01–2.14 Å
O ×1 at 0.3636 0.7768 0.7920; neighbours 2 Co at 1.87–1.90 Å, 4 Li at 1.99–2.08 Å
O ×1 at 0.8661 0.7784 0.5551; neighbours 3 Co at 1.90–1.93 Å, 3 Li at 2.07–2.11 Å
O ×1 at 0.3628 0.7790 0.3215; neighbours 2 Co at 1.86–1.89 Å, 4 Li at 1.99–2.12 Å
O ×1 at 0.6408 0.2202 0.6780; neighbours 2 Co at 1.86 Å, 4 Li at 2.00–2.10 Å
O ×1 at 0.1308 0.2172 0.4468; neighbours 3 Co at 1.91–1.93 Å, 3 Li at 2.09–2.13 Å
O ×1 at 0.6372 0.2245 0.2091; neighbours 2 Co at 1.87–1.89 Å, 4 Li at 1.98–2.06 Å
O ×1 at 0.1052 0.2295 0.9417; neighbours 2 Co at 1.88 Å, 4 Li at 1.97–2.11 Å
Volume 125.7 Å³ per formula unit, formation energy -1.729 eV/atom

---

### Li4Co7O16
Space group P2_1 (No. 4), 54 atoms in the conventional cell
Cell: a = 7.964 Å, b = 8.006 Å, c = 8.019 Å, β = 90.33 °
Li ×2 at 0.2464 0.4990 0.4996; neighbours 4 O at 1.89–1.96 Å
Li ×2 at 0.4996 0.2531 0.2517; neighbours 4 O at 1.89–1.94 Å
Li ×2 at 0.8783 0.3733 0.3783; neighbours 6 O at 2.04–2.13 Å
Li ×2 at 0.0041 0.7482 0.2571; neighbours 4 O at 1.89–1.94 Å
Co ×2 at 0.3774 0.8779 0.3762; neighbours 6 O at 1.80–1.92 Å
Co ×2 at 0.3738 0.1269 0.6206; neighbours 6 O at 1.81–1.90 Å
Co ×2 at 0.3708 0.3780 0.8758; neighbours 6 O at 1.79–1.92 Å
Co ×2 at 0.7456 0.4977 0.0048; neighbours 4 O at 1.82–1.90 Å
Co ×2 at 0.8725 0.1190 0.1214; neighbours 6 O at 1.77–1.93 Å
Co ×2 at 0.8709 0.8754 0.8806; neighbours 6 O at 1.78–1.94 Å
Co ×2 at 0.8731 0.6294 0.6301; neighbours 6 O at 1.80–1.93 Å
O ×2 at 0.3529 0.3622 0.0973; neighbours 2 Co at 1.79 Å, 1 Li at 1.91 Å
O ×2 at 0.3489 0.6015 0.8620; neighbours 2 Co at 1.77–1.80 Å, 1 Li at 1.94 Å
O ×2 at 0.3643 0.1145 0.3856; neighbours 1 Li at 1.89 Å, 3 Co at 1.89 Å
O ×2 at 0.3866 0.9015 0.6028; neighbours 2 Co at 1.81–1.83 Å, 2 Li at 1.89–2.13 Å
O ×2 at 0.3631 0.1388 0.8542; neighbours 3 Co at 1.82–1.92 Å
O ×2 at 0.3862 0.3627 0.6403; neighbours 3 Co at 1.89 Å, 1 Li at 1.92 Å
O ×2 at 0.3956 0.8881 0.1381; neighbours 3 Co at 1.83–1.92 Å
O ×2 at 0.3973 0.6542 0.3853; neighbours 2 Co at 1.80–1.84 Å, 1 Li at 1.96 Å
O ×2 at 0.8538 0.6316 0.4007; neighbours 2 Co at 1.82–1.85 Å, 2 Li at 1.91–2.09 Å
O ×2 at 0.8479 0.3955 0.6303; neighbours 2 Co at 1.80–1.88 Å, 2 Li at 1.89–2.04 Å
O ×2 at 0.8651 0.8856 0.1157; neighbours 3 Co at 1.87–1.89 Å, 1 Li at 1.93 Å
O ×2 at 0.8856 0.0969 0.8963; neighbours 2 Co at 1.78–1.82 Å, 1 Li at 1.94 Å
O ×2 at 0.8660 0.8551 0.6512; neighbours 2 Co at 1.82–1.85 Å, 2 Li at 1.89–2.06 Å
O ×2 at 0.8854 0.6347 0.8698; neighbours 4 Co at 1.90–1.93 Å
O ×2 at 0.9020 0.1193 0.3542; neighbours 2 Co at 1.80–1.88 Å, 2 Li at 1.93–2.05 Å
O ×2 at 0.8858 0.3547 0.1204; neighbours 3 Co at 1.85–1.94 Å, 1 Li at 2.07 Å
Volume 255.6 Å³ per formula unit, formation energy -1.274 eV/atom